# Crystal structures (calculated, machine-learned potential, ±3 kJ/mol per atom)

### Cs3PSe4
Space group Pnma (No. 62), 32 atoms in the conventional cell
Cell: a = 9.878 Å, b = 11.827 Å, c = 9.865 Å
Cs ×4 at 0.3429 0.7500 0.4034
Cs ×8 at 0.0352 0.9612 0.7033
P ×4 at 0.2753 0.7500 0.9763
Se ×4 at 0.0185 0.2500 0.5639
Se ×8 at 0.6697 0.9039 0.4561
Se ×4 at 0.2854 0.7500 0.7537
Volume 288.1 Å³ per formula unit, formation energy -848 kJ/mol

### BaCrO4
Space group Pnma (No. 62), 24 atoms in the conventional cell
Cell: a = 9.054 Å, b = 5.473 Å, c = 7.302 Å
Ba ×4 at 0.6832 0.2500 0.3449
Cr ×4 at 0.0576 0.2500 0.6952
O ×8 at 0.9172 0.5055 0.1754
O ×4 at 0.3877 0.2500 0.8821
O ×4 at 0.6821 0.2500 0.9681
Volume 90.5 Å³ per formula unit, formation energy -1447 kJ/mol

### AgCuF3
Space group P-1 (No. 2), 10 atoms in the conventional cell
Cell: a = 5.548 Å, b = 5.551 Å, c = 5.561 Å, α = 119.79 °, β = 92.81 °, γ = 116.90 °
Cu ×1 at 0.0000 0.0000 0.0000
Cu ×1 at 0.5000 0.0000 0.5000
Ag ×2 at 0.7598 0.5102 0.2508
F ×2 at 0.1928 0.9462 0.2534
F ×2 at 0.3523 0.1118 0.8093
F ×2 at 0.8058 0.5429 0.6936
Volume 62.0 Å³ per formula unit, formation energy -758 kJ/mol